Relaxed crystal structures (computed, from a machine-learned potential, ±5 kJ/mol per atom)

### Fe3B
Space group Pnma (No. 62), 16 atoms in the conventional cell
Cell: a = 5.439 Å, b = 6.642 Å, c = 4.361 Å
Fe ×4 at 0.9791 0.7500 0.6154; neighbours 3 B at 2.14–2.46 Å, 14 Fe at 2.52–3.48 Å
Fe ×8 at 0.6768 0.0549 0.6465; neighbours 3 B at 2.07–2.27 Å, 11 Fe at 2.42–2.87 Å
B ×4 at 0.3844 0.2500 0.5766; neighbours 9 Fe at 2.07–2.46 Å
Volume 39.4 Å³ per formula unit, formation energy -56 kJ/mol

### CeAu2In
Space group Fm-3m (No. 225), 16 atoms in the conventional cell
Cell: a = 7.029 Å
Ce ×4 at 0.0000 0.0000 0.5000; neighbours 8 Au at 3.04 Å, 6 In at 3.51 Å, 12 Ce at 4.97 Å
In ×4 at 0.0000 0.0000 0.0000; neighbours 8 Au at 3.04 Å, 6 Ce at 3.51 Å
Au ×8 at 0.7500 0.2500 0.2500; neighbours 4 In at 3.04 Å, 4 Ce at 3.04 Å
Volume 86.8 Å³ per formula unit, formation energy -269 kJ/mol

### Ca2TaWO6
Space group P2_1/m (No. 11), 20 atoms in the conventional cell
Cell: a = 5.448 Å, b = 7.814 Å, c = 5.642 Å, β = 90.03 °
Ca ×2 at 0.4892 0.7500 0.4525; neighbours 8 O at 2.33–2.74 Å
Ca ×2 at 0.0107 0.7500 0.9413; neighbours 8 O at 2.35–2.70 Å
Ta ×2 at 0.5000 0.0000 0.0000; neighbours 6 O at 1.98–2.02 Å
W ×2 at 0.0000 0.0000 0.5000; neighbours 6 O at 2.02–2.08 Å
O ×4 at 0.6933 0.4521 0.2894; neighbours 1 Ta at 1.98 Å, 1 W at 2.08 Å, 3 Ca at 2.37–2.74 Å
O ×4 at 0.2047 0.5448 0.1961; neighbours 1 Ta at 1.98 Å, 1 W at 2.08 Å, 3 Ca at 2.40–2.70 Å
O ×2 at 0.4098 0.2500 0.9693; neighbours 2 Ta at 2.02 Å, 2 Ca at 2.35–2.44 Å
O ×2 at 0.9105 0.7500 0.5283; neighbours 2 W at 2.02 Å, 2 Ca at 2.33–2.39 Å
Volume 120.1 Å³ per formula unit, formation energy -2741 kJ/mol

### V9GaGe2
Space group Pmmm (No. 47), 24 atoms in the conventional cell
Cell: a = 4.772 Å, b = 4.772 Å, c = 14.316 Å
V ×2 at 0.0000 0.5000 0.4168; neighbours 10 V at 2.38–2.92 Å, 2 Ge at 2.67 Å, 2 Ga at 2.67 Å
V ×2 at 0.0000 0.5000 0.7506; neighbours 10 V at 2.37–2.93 Å, 2 Ge at 2.67 Å, 2 Ga at 2.67 Å
V ×2 at 0.0000 0.5000 0.0838; neighbours 10 V at 2.37–2.92 Å, 4 Ge at 2.66 Å
V ×4 at 0.5000 0.2488 0.1655; neighbours 10 V at 2.37–2.93 Å, 3 Ge at 2.66 Å, 1 Ga at 2.68 Å
V ×2 at 0.5000 0.2483 0.5000; neighbours 10 V at 2.37–2.93 Å, 2 Ge at 2.66 Å, 2 Ga at 2.68 Å
V ×4 at 0.7518 0.0000 0.3329; neighbours 10 V at 2.37–2.93 Å, 2 Ge at 2.66 Å, 2 Ga at 2.67 Å
V ×2 at 0.7500 0.0000 0.0000; neighbours 10 V at 2.39–2.92 Å, 4 Ge at 2.66 Å
Ga ×2 at 0.5000 0.5000 0.3328; neighbours 12 V at 2.67 Å
Ge ×1 at 0.5000 0.5000 0.0000; neighbours 12 V at 2.66 Å
Ge ×2 at 0.0000 0.0000 0.1662; neighbours 12 V at 2.66 Å
Ge ×1 at 0.0000 0.0000 0.5000; neighbours 12 V at 2.66 Å
Volume 163.0 Å³ per formula unit, formation energy -365 kJ/mol

### Sr2GaFe2O7
Space group P1 (No. 1), 24 atoms in the conventional cell
Cell: a = 5.727 Å, b = 6.023 Å, c = 9.200 Å, α = 80.03 °, β = 80.91 °, γ = 88.93 °
Sr ×1 at 0.8326 0.8419 0.2552; neighbours 9 O at 2.43–3.23 Å
Sr ×1 at 0.1936 0.1544 0.7398; neighbours 9 O at 2.40–3.31 Å
Sr ×1 at 0.3122 0.2709 0.2699; neighbours 8 O at 2.41–3.10 Å
Sr ×1 at 0.7135 0.7243 0.7325; neighbours 8 O at 2.47–3.21 Å
Ga ×1 at 0.7842 0.3441 0.4990; neighbours 4 O at 1.82–1.90 Å
Ga ×1 at 0.2883 0.6632 0.4996; neighbours 4 O at 1.83–1.89 Å
Fe ×1 at 0.6524 0.1602 0.8866; neighbours 6 O at 1.72–2.31 Å
Fe ×1 at 0.8519 0.3618 0.1143; neighbours 6 O at 1.71–2.34 Å
Fe ×1 at 0.1922 0.6087 0.8883; neighbours 5 O at 1.86–2.04 Å
Fe ×1 at 0.3829 0.7999 0.1136; neighbours 5 O at 1.87–2.07 Å
O ×1 at 0.0617 0.1575 0.1027; neighbours 1 Fe at 1.71 Å, 3 Sr at 2.43–3.31 Å
O ×1 at 0.1069 0.4036 0.5025; neighbours 2 Ga at 1.89 Å, 2 Sr at 2.52–2.54 Å
O ×1 at 0.5733 0.0959 0.0909; neighbours 3 Fe at 1.84–2.34 Å, 2 Sr at 2.41–2.58 Å
O ×1 at 0.1751 0.7608 0.6747; neighbours 1 Ga at 1.83 Å, 1 Fe at 2.04 Å, 3 Sr at 2.55–3.21 Å
O ×1 at 0.4281 0.3984 0.8538; neighbours 2 Fe at 1.86–1.92 Å, 2 Sr at 2.47–2.56 Å
O ×1 at 0.8992 0.4249 0.8975; neighbours 3 Fe at 1.94–2.18 Å, 2 Sr at 2.49–2.75 Å
O ×1 at 0.6140 0.6107 0.4959; neighbours 2 Ga at 1.86–1.88 Å, 2 Sr at 2.54–2.56 Å
O ×1 at 0.8628 0.9532 0.8969; neighbours 1 Fe at 1.72 Å, 3 Sr at 2.40–3.23 Å
O ×1 at 0.3857 0.8694 0.9041; neighbours 3 Fe at 1.90–2.31 Å, 2 Sr at 2.45–2.50 Å
O ×1 at 0.6789 0.1505 0.6716; neighbours 1 Ga at 1.82 Å, 1 Fe at 1.97 Å, 3 Sr at 2.54–3.11 Å
O ×1 at 0.7647 0.2290 0.3301; neighbours 1 Ga at 1.83 Å, 1 Fe at 2.00 Å, 3 Sr at 2.55–3.10 Å
O ×1 at 0.2620 0.8475 0.3223; neighbours 1 Ga at 1.83 Å, 1 Fe at 2.00 Å, 3 Sr at 2.53–3.23 Å
O ×1 at 0.1078 0.5937 0.1122; neighbours 3 Fe at 2.03 Å, 2 Sr at 2.53–2.59 Å
O ×1 at 0.6075 0.5756 0.1462; neighbours 2 Fe at 1.87–1.91 Å, 2 Sr at 2.51 Å
Volume 154.3 Å³ per formula unit, formation energy -2590 kJ/mol

### Li3Co2C4O12
Space group P1 (No. 1), 42 atoms in the conventional cell
Cell: a = 6.168 Å, b = 8.472 Å, c = 9.560 Å, α = 106.21 °, β = 99.31 °, γ = 97.48 °
Li ×1 at 0.3586 0.3101 0.4126; neighbours 4 O at 1.88–2.00 Å
Li ×1 at 0.8739 0.3194 0.9137; neighbours 4 O at 1.87–2.09 Å
Li ×1 at 0.7742 0.6717 0.7300; neighbours 4 O at 1.92–2.06 Å
Li ×1 at 0.2855 0.6737 0.2268; neighbours 4 O at 1.93–1.98 Å
Li ×1 at 0.0570 0.8618 0.5393; neighbours 5 O at 1.95–2.35 Å
Li ×1 at 0.5589 0.8542 0.0341; neighbours 5 O at 1.93–2.17 Å
Co ×1 at 0.5612 0.0014 0.5681; neighbours 6 O at 2.03–2.24 Å
Co ×1 at 0.6939 0.4764 0.1750; neighbours 5 O at 1.85–1.95 Å
Co ×1 at 0.0748 0.0006 0.0668; neighbours 6 O at 2.01–2.25 Å
Co ×1 at 0.1682 0.4903 0.6654; neighbours 6 O at 1.93–2.23 Å
C ×1 at 0.7569 0.2080 0.1425; neighbours 3 O at 1.25–1.30 Å
C ×1 at 0.2428 0.2125 0.6416; neighbours 3 O at 1.27–1.29 Å
C ×1 at 0.7443 0.2956 0.6240; neighbours 3 O at 1.26–1.31 Å
C ×1 at 0.2597 0.2988 0.1270; neighbours 3 O at 1.26–1.31 Å
C ×1 at 0.4141 0.6970 0.5368; neighbours 3 O at 1.27–1.30 Å
C ×1 at 0.9195 0.6982 0.0408; neighbours 3 O at 1.27–1.30 Å
C ×1 at 0.2284 0.7850 0.8292; neighbours 3 O at 1.26–1.29 Å
C ×1 at 0.7151 0.7948 0.3269; neighbours 3 O at 1.26–1.31 Å
O ×1 at 0.7858 0.0610 0.1251; neighbours 1 C at 1.25 Å, 1 Li at 1.98 Å, 1 Co at 2.04 Å
O ×1 at 0.2787 0.0665 0.6328; neighbours 1 C at 1.27 Å, 1 Li at 1.95 Å, 1 Co at 2.03 Å
O ×1 at 0.1387 0.2495 0.5300; neighbours 1 C at 1.29 Å, 1 Li at 2.00 Å, 1 Co at 2.05 Å
O ×1 at 0.6475 0.2558 0.0382; neighbours 1 C at 1.30 Å, 1 Co at 1.91 Å, 1 Li at 2.09 Å
O ×1 at 0.5928 0.2327 0.5089; neighbours 1 C at 1.26 Å, 1 Li at 1.88 Å, 1 Co at 2.18 Å
O ×1 at 0.1032 0.2421 0.0141; neighbours 1 C at 1.26 Å, 1 Li at 1.87 Å, 1 Co at 2.23 Å
O ×1 at 0.3043 0.2022 0.2063; neighbours 1 C at 1.29 Å, 1 Li at 1.88 Å, 1 Co at 2.05 Å
O ×1 at 0.7909 0.2060 0.7088; neighbours 1 C at 1.28 Å, 1 Li at 1.88 Å, 1 Co at 2.06 Å
O ×1 at 0.8513 0.4500 0.6604; neighbours 1 C at 1.31 Å, 1 Co at 1.93 Å, 1 Li at 1.96 Å
O ×1 at 0.3733 0.4514 0.1684; neighbours 1 C at 1.31 Å, 1 Co at 1.95 Å, 1 Li at 1.98 Å
O ×1 at 0.8335 0.3310 0.2635; neighbours 1 C at 1.29 Å, 1 Co at 1.90 Å
O ×1 at 0.3095 0.3378 0.7611; neighbours 1 C at 1.29 Å, 1 Co at 1.99 Å
O ×1 at 0.3458 0.5421 0.5271; neighbours 1 C at 1.30 Å, 1 Co at 1.95 Å, 1 Li at 1.98 Å
O ×1 at 0.8509 0.5442 0.0334; neighbours 1 C at 1.30 Å, 1 Co at 1.95 Å, 1 Li at 1.97 Å
O ×1 at 0.0910 0.7473 0.7024; neighbours 1 C at 1.29 Å, 2 Li at 2.05 Å, 1 Co at 2.23 Å
O ×1 at 0.5784 0.7813 0.2088; neighbours 1 C at 1.26 Å, 2 Li at 1.93–1.97 Å
O ×1 at 0.5728 0.7891 0.6423; neighbours 1 C at 1.27 Å, 1 Li at 1.92 Å, 1 Co at 2.12 Å
O ×1 at 0.0784 0.7923 0.1449; neighbours 1 C at 1.27 Å, 1 Li at 1.93 Å, 1 Co at 2.10 Å
O ×1 at 0.7960 0.6633 0.3409; neighbours 1 C at 1.31 Å, 1 Co at 1.85 Å, 1 Li at 2.35 Å
O ×1 at 0.3186 0.6641 0.8560; neighbours 1 C at 1.29 Å, 1 Co at 1.99 Å, 1 Li at 2.17 Å
O ×1 at 0.3236 0.7623 0.4423; neighbours 1 C at 1.28 Å, 2 Li at 1.95–2.17 Å, 1 Co at 2.24 Å
O ×1 at 0.8315 0.7604 0.9429; neighbours 1 C at 1.28 Å, 2 Li at 1.92–2.16 Å, 1 Co at 2.25 Å
O ×1 at 0.2781 0.9276 0.9259; neighbours 1 C at 1.26 Å, 1 Co at 2.01 Å, 1 Li at 2.13 Å
O ×1 at 0.7813 0.9259 0.4385; neighbours 1 C at 1.27 Å, 1 Co at 2.03 Å, 1 Li at 2.03 Å
Volume 232.6 Å³ per formula unit, formation energy -3340 kJ/mol

### H7ClO7
Space group Pbca (No. 61), 120 atoms in the conventional cell
Cell: a = 8.186 Å, b = 12.959 Å, c = 10.180 Å
H ×8 at 0.8990 0.9249 0.6700; neighbours 1 O at 0.98 Å
H ×8 at 0.5773 0.7375 0.0680; neighbours 1 O at 0.98 Å
H ×8 at 0.7040 0.8933 0.0575; neighbours 1 O at 0.97 Å
H ×8 at 0.4487 0.1431 0.1071; neighbours 1 O at 1.02 Å
H ×8 at 0.4870 0.8404 0.7353; neighbours 1 O at 1.03 Å
H ×8 at 0.9504 0.3802 0.5434; neighbours 1 O at 0.97 Å
H ×8 at 0.7947 0.8214 0.9595; neighbours 1 O at 0.98 Å
Cl ×8 at 0.7457 0.9224 0.3229; neighbours 4 O at 1.43–1.46 Å
O ×8 at 0.9915 0.3213 0.5926; neighbours 2 H at 0.97 Å
O ×8 at 0.2499 0.5191 0.8000; neighbours 1 Cl at 1.46 Å
O ×8 at 0.7098 0.8169 0.2945; neighbours 1 Cl at 1.43 Å
O ×8 at 0.8797 0.0337 0.9053; neighbours 1 Cl at 1.44 Å
O ×8 at 0.9544 0.6424 0.1697; neighbours 3 H at 0.98–1.03 Å
O ×8 at 0.0988 0.4316 0.1138; neighbours 1 Cl at 1.43 Å
O ×8 at 0.1866 0.8387 0.5064; neighbours 2 H at 0.97 Å
Volume 135.0 Å³ per formula unit, formation energy -1122 kJ/mol

### RbLi2Co2B3O9
Space group P2/c (No. 13), 34 atoms in the conventional cell
Cell: a = 6.262 Å, b = 4.984 Å, c = 12.639 Å, β = 90.15 °
Rb ×2 at 0.5000 0.2076 0.7500; neighbours 12 O at 3.03–3.29 Å
Li ×4 at 0.9985 0.1805 0.8664; neighbours 4 O at 1.86–1.96 Å
Co ×4 at 0.2700 0.6841 0.5689; neighbours 4 O at 1.83–1.88 Å
B ×4 at 0.3053 0.8222 0.9585; neighbours 3 O at 1.37 Å
B ×2 at 0.0000 0.6744 0.7500; neighbours 3 O at 1.33–1.40 Å
O ×4 at 0.4481 0.7106 0.8888; neighbours 1 B at 1.37 Å, 1 Co at 1.85 Å, 2 Rb at 3.05–3.08 Å
O ×4 at 0.2516 0.0900 0.9504; neighbours 1 B at 1.38 Å, 1 Co at 1.88 Å, 1 Li at 1.96 Å, 1 Rb at 3.03 Å
O ×4 at 0.2158 0.3272 0.5382; neighbours 1 B at 1.37 Å, 1 Co at 1.85 Å, 1 Li at 1.95 Å, 1 Rb at 3.27 Å
O ×4 at 0.1017 0.8294 0.6727; neighbours 1 B at 1.40 Å, 1 Co at 1.83 Å, 1 Li at 1.92 Å, 1 Rb at 3.27 Å
O ×2 at 0.0000 0.4076 0.7500; neighbours 1 B at 1.33 Å, 2 Li at 1.86 Å, 2 Rb at 3.29 Å
Volume 197.2 Å³ per formula unit, formation energy -3512 kJ/mol

---

Crystal structures of Li7Fe8B8O24 (±7 meV/atom)

a) P1, 457.6 Å³ per formula unit, relative energy 5 meV/atom
   Li: 4 O at 1.87–2.09 Å
   Fe: 5 O at 1.89–2.25 Å
   B: 3 O at 1.34–1.41 Å
   O: 1 B at 1.34–1.41 Å, 0 to 2 Li at 1.87–2.09 Å, 1 to 2 Fe at 1.89–2.25 Å

b) P1, 458.4 Å³ per formula unit, relative energy 0 meV/atom
   Li: 4 O at 1.86–2.19 Å
   Fe: 5 O at 1.88–2.23 Å
   B: 3 O at 1.35–1.41 Å
   O: 1 B at 1.35–1.41 Å, 0 to 2 Li at 1.86–2.19 Å, 1 to 2 Fe at 1.88–2.23 Å

c) P1, 459.9 Å³ per formula unit, relative energy 4 meV/atom
   Li: 4 O at 1.86–2.12 Å
   Fe: 5 O at 1.89–2.31 Å
   B: 3 O at 1.36–1.40 Å
   O: 1 B at 1.36–1.40 Å, 0 to 2 Li at 1.86–2.12 Å, 1 to 2 Fe at 1.89–2.31 Å

---

Crystal structures of Li2FeB2O6

A) P2_1/c, 102.0 Å³ per formula unit, energy above the lowest 39 meV/atom; a = 5.338 Å, b = 7.586 Å, c = 5.764 Å, β = 119.1 °
   Li: 5 O at 1.98–2.17 Å
   Fe: 6 O at 1.86–1.91 Å
   B: 3 O at 1.37 Å
   O: 1 B at 1.37 Å, 1 Fe at 1.86–1.91 Å, 1 to 2 Li at 1.98–2.17 Å

B) P2_1/c, 107.1 Å³ per formula unit, energy above the lowest 39 meV/atom; a = 5.108 Å, b = 8.811 Å, c = 10.620 Å, β = 116.4 °
   Li: 5 O at 1.92–2.12 Å
   Fe: 5 O at 1.82–1.89 Å
   B: 3 O at 1.33–1.40 Å
   O: 1 B at 1.33–1.40 Å, 0 to 1 Fe at 1.82–1.89 Å, 1 to 3 Li at 1.92–2.12 Å

C) P2_1/c, 97.5 Å³ per formula unit, energy above the lowest 1 meV/atom; a = 3.028 Å, b = 14.180 Å, c = 9.175 Å, β = 98.3 °
   Li: 5 O at 1.93–2.32 Å
   Fe: 6 O at 1.71–2.13 Å
   B: 3 O at 1.31–1.41 Å
   O: 0 to 2 B at 1.31–1.41 Å, 1 to 3 Li at 1.93–2.32 Å, 0 to 2 Fe at 1.71–2.13 Å

D) R-3, 89.6 Å³ per formula unit, energy above the lowest 0 meV/atom; a = 4.591 Å, c = 14.723 Å
   Li: 6 O at 1.98–2.27 Å
   Fe: 6 O at 1.88 Å
   B: 3 O at 1.38 Å
   O: 1 B at 1.38 Å, 1 Fe at 1.88 Å, 2 Li at 1.98–2.27 Å

---

J2Fe14B in P4_2/mnm (No. 136): J = La, Ce, Pr, Nd, Sm, Gd, Dy, Tm and Lu (±0.05 eV per atom)

compound,a (Å),c (Å),volume per formula unit (Å³),J–B distance (Å),formation energy (eV per formula unit)
La2Fe14B,8.773,12.307,236.8,2.92,0.02
Ce2Fe14B,8.726,12.084,230.0,2.89,-0.86
Pr2Fe14B,8.743,12.159,232.4,2.89,-0.54
Nd2Fe14B,8.735,12.123,231.3,2.88,-0.61
Sm2Fe14B,8.719,12.050,229.0,2.86,-0.82
Gd2Fe14B,8.712,11.999,227.7,2.85,-1.00
Dy2Fe14B,8.694,11.935,225.5,2.83,-1.14
Tm2Fe14B,8.681,11.860,223.5,2.81,-1.25
Lu2Fe14B,8.674,11.820,222.3,2.81,-1.28

---

Crystal structures of Li5Fe6B6O18 (±5 kcal/mol)

a) P1, 342.9 Å³ per formula unit, energy above the lowest 14.2 kcal/mol; a = 6.131 Å, b = 8.058 Å, c = 8.426 Å, α = 116.9 °, β = 108.4 °, γ = 93.0 °
   Li: 4 O at 1.90–2.04 Å
   Fe: 5 O at 1.85–2.25 Å
   B: 3 O at 1.35–1.40 Å
   O: 1 B at 1.35–1.40 Å, 0 to 2 Li at 1.90–2.04 Å, 1 to 2 Fe at 1.85–2.25 Å
b) Cc, 344.6 Å³ per formula unit, energy above the lowest 0.0 kcal/mol; a = 15.376 Å, b = 8.924 Å, c = 11.169 Å, β = 115.9 °
   Li: 4 O at 1.87–2.17 Å
   Fe: 5 O at 1.89–2.31 Å
   B: 3 O at 1.35–1.40 Å
   O: 1 B at 1.35–1.40 Å, 0 to 2 Li at 1.87–2.17 Å, 1 to 2 Fe at 1.89–2.31 Å

---

Crystal structures of Fe2B (±7 meV/atom)

1) I4/mcm, 27.2 Å³ per formula unit, energy above the lowest 0 meV/atom; a = 5.066 Å, c = 4.238 Å
   Fe (0.667, 0.167, 0.000): 4 B at 2.16 Å, 11 Fe at 2.39–2.71 Å
   B (0.000, 0.000, 0.750): 8 Fe at 2.16 Å
2) P4/mmm, 30.6 Å³ per formula unit, energy above the lowest 392 meV/atom; a = 3.492 Å, c = 2.509 Å
   Fe (0.500, 0.000, 0.000): 4 B at 2.15 Å, 18 Fe at 2.47–3.52 Å
   B (0.000, 0.000, 0.500): 8 Fe at 2.15 Å